Lowest-energy products of mixtures of solids, 0 K (calculated)

2 Rb2Se + PtSe2 = 2 RbSe + Rb2PtSe2   -85 ± 30 kJ/mol
TaF5 + SnF2: no products of lower energy found

* * *

3 RuS2 + 4 Al = 3 Ru + 2 Al2S3   -160 ± 10 kcal/mol
SnI2 + Zn = Sn + ZnI2   -16 ± 1.8 kcal/mol
WS2 + HfS2: no products of lower energy found
BaI2 + PrI3: no products of lower energy found
3 CuF2 + 2 V = 3 Cu + 2 VF3   -197 ± 5 kcal/mol
Al2S3 + BeS: no products of lower energy found

* * *

IrTe2 + 2 Be → Ir + 2 BeTe   -29 ± 4 kcal/mol
Dy2S3 + Mo: no products of lower energy found
Hg2Cl2 + 2 Na → 2 Hg + 2 NaCl   -134 ± 3 kcal/mol
Sc2O3 + Pm2O3: no products of lower energy found
3 Ag2O + 2 Y → 6 Ag + Y2O3   -435 ± 5 kcal/mol
HgBr2 + 2 Rb → Hg + 2 RbBr   -147 ± 2 kcal/mol